Relaxed crystal structures (computed, ±5 kJ/mol per atom)

LiCe2Ru
Space group Fm-3m (No. 225), 16 atoms in the conventional cell
Cell: a = 7.092 Å
Li ×4 at 0.0000 0.0000 0.5000; neighbours 8 Ce at 3.07 Å
Ce ×8 at 0.2500 0.2500 0.7500; neighbours 4 Li at 3.07 Å, 4 Ru at 3.07 Å, 18 Ce at 3.55–5.01 Å
Ru ×4 at 0.0000 0.0000 0.0000; neighbours 8 Ce at 3.07 Å
Volume 89.2 Å³ per formula unit, formation energy −45 kJ/mol
Same arrangement of atoms: LiPr2Ir

In2O3
Space group Pbcn (No. 60), 20 atoms in the conventional cell
Cell: a = 7.917 Å, b = 5.475 Å, c = 5.569 Å
In ×8 at 0.6148 0.2474 0.0289; neighbours 6 O at 2.12–2.28 Å
O ×8 at 0.3493 0.3903 0.1044; neighbours 4 In at 2.14–2.28 Å
O ×4 at 0.5000 0.9573 0.2500; neighbours 4 In at 2.12–2.21 Å
Volume 60.3 Å³ per formula unit, formation energy −912 kJ/mol

---

Relaxed crystal structure (±0.05 eV/atom)

### Ce2Ir3Sb4
Space group Pnma (No. 62), 36 atoms in the conventional cell
Cell: a = 16.130 Å, b = 4.523 Å, c = 10.896 Å
Ce ×4 at 0.5053 0.2500 0.7470
Ce ×4 at 0.7518 0.2500 0.5871
Sb ×4 at 0.6504 0.2500 0.2729
Sb ×4 at 0.7119 0.2500 0.8863
Sb ×4 at 0.8939 0.2500 0.0616
Sb ×4 at 0.9319 0.2500 0.4436
Ir ×4 at 0.5561 0.2500 0.4644
Ir ×4 at 0.5928 0.2500 0.0539
Ir ×4 at 0.8162 0.2500 0.2743
Volume 198.7 Å³ per formula unit, formation energy -0.834 eV/atom